# Relaxed crystal structures (calculated, ±3 kJ/mol per atom)

Sr2YNbO6
Space group P2_1/c (No. 14), 20 atoms in the conventional cell
Cell: a = 5.777 Å, b = 5.860 Å, c = 10.019 Å, β = 125.03 °
Sr ×4 at 0.7581 0.4623 0.7495
Y ×2 at 0.5000 0.5000 0.0000
Nb ×2 at 0.0000 0.0000 0.0000
O ×4 at 0.2333 0.1964 0.9588
O ×4 at 0.1488 0.7250 0.9549
O ×4 at 0.6840 0.0245 0.7654
Volume 138.9 Å³ per formula unit, formation energy −3322 kJ/mol

Sr3Zr2Nb2O12
Space group R-3m (No. 166), 57 atoms in the conventional cell
Cell: a = 5.734 Å, c = 27.659 Å
Sr ×6 at 0.0000 0.0000 0.2495
Sr ×3 at 0.0000 0.0000 0.0000
Zr ×6 at 0.3333 0.6667 0.2888
Nb ×6 at 0.0000 0.0000 0.1269
O ×18 at 0.1555 0.3110 0.0830
O ×9 at 0.5000 0.0000 0.0000
O ×9 at 0.8333 0.6667 0.1667
Volume 262.6 Å³ per formula unit, formation energy −6147 kJ/mol